# Average voltages against Li, lowest structures at 0 K (computed, machine-learned potential, ±0.15 V)

| composition without Li | step | Li per unit of it | voltage against Li metal (V) |
| --- | --- | --- | --- |
| FeP2O8 | Li3FeP2O8 to Li4FeP2O8 | 3 to 4 | 3.11 |
| FeP3O9 | FeP3O9 to LiFeP3O9 | 0 to 1 | 3.57 |
| FeP4O12 | LiFeP4O12 to Li2FeP4O12 | 1 to 2 | 3.47 |
| FeSbO4 | FeSbO4 to LiFeSbO4 | 0 to 1 | 2.37 |
| FeSiO4 | LiFeSiO4 to Li2FeSiO4 | 1 to 2 | 2.59 |
| FeSi2O6 | LiFeSi2O6 to Li2FeSi2O6 | 1 to 2 | 2.29 |

---

# Average voltages against Li, lowest structures at 0 K (±0.17 V)

composition without Li	step	Li per unit of it	voltage against Li metal (V)
FeVH2P2O10	LiFeVH2P2O10 to Li2FeVH2P2O10	1 to 2	3.96
FeVH2P2O10	Li2FeVH2P2O10 to Li3FeVH2P2O10	2 to 3	2.17
FeVO4	FeVO4 to LiFeVO4	0 to 1	2.99
FeVO4	LiFeVO4 to Li2FeVO4	1 to 2	2.48
FeVP2O8	FeVP2O8 to Li2FeVP2O8	0 to 2	2.97
FeVP4O14	LiFeVP4O14 to Li2FeVP4O14	1 to 2	4.41
FeVP4O14	Li2FeVP4O14 to Li3FeVP4O14	2 to 3	2.83